Crystal structure (computed, machine-learned potential, ±3 kJ/mol per atom)

MgCuAsO5
Space group Pnma (No. 62), 32 atoms in the conventional cell
Cell: a = 7.810 Å, b = 5.724 Å, c = 8.875 Å
Mg ×4 at 0.4947 0.7500 0.8033
Cu ×4 at 0.5000 0.0000 0.5000
As ×4 at 0.8276 0.2500 0.6576
O ×4 at 0.6151 0.2500 0.5920
O ×4 at 0.9580 0.2500 0.5128
O ×8 at 0.8396 0.4935 0.7593
O ×4 at 0.6029 0.7500 0.5933
Volume 99.2 Å³ per formula unit, formation energy -1203 kJ/mol